## Relaxed crystal structures (calculated, from a machine-learned potential, ±0.05 eV/atom)

NaSr2Tl
Space group Fm-3m (No. 225), 16 atoms in the conventional cell
Cell: a = 8.251 Å
Na ×4 at 0.0000 0.5000 0.0000; neighbours 8 Sr at 3.57 Å
Sr ×8 at 0.2500 0.7500 0.7500; neighbours 4 Tl at 3.57 Å, 4 Na at 3.57 Å, 6 Sr at 4.13 Å
Tl ×4 at 0.5000 0.5000 0.0000; neighbours 8 Sr at 3.57 Å
Volume 140.4 Å³ per formula unit, formation energy -0.272 eV/atom
Same arrangement of atoms: MgDy2In, Eu2TlIn, Pm2AgIn, Ce2HgPb

TlCdF3
Space group P1 (No. 1), 5 atoms in the conventional cell
Cell: a = 4.387 Å, b = 4.388 Å, c = 4.392 Å, α = 89.90 °, β = 89.89 °, γ = 89.92 °
Tl ×1 at 0.0130 0.0291 0.0372; neighbours 3 F at 2.79–2.83 Å
Cd ×1 at 0.4924 0.5052 0.5084; neighbours 6 F at 2.18–2.22 Å
F ×1 at 0.4731 0.0014 0.4799; neighbours 2 Cd at 2.18–2.22 Å, 1 Tl at 2.81 Å
F ×1 at 0.9892 0.4829 0.4808; neighbours 2 Cd at 2.18–2.21 Å, 1 Tl at 2.79 Å
F ×1 at 0.4723 0.4814 0.0038; neighbours 2 Cd at 2.18–2.22 Å, 1 Tl at 2.83 Å
Volume 84.5 Å³ per formula unit, formation energy -2.151 eV/atom

ZnBi6P2O14F2
Space group C2/c (No. 15), 100 atoms in the conventional cell
Cell: a = 16.595 Å, b = 5.536 Å, c = 16.732 Å, β = 108.84 °
Zn ×4 at 0.5000 0.5000 0.5000; neighbours 6 O at 1.91–2.27 Å
Bi ×8 at 0.7987 0.0563 0.3317; neighbours 6 O at 2.12–2.66 Å
Bi ×8 at 0.4376 0.8964 0.8321; neighbours 7 O at 2.18–2.91 Å
Bi ×8 at 0.6043 0.5697 0.3239; neighbours 5 O at 2.15–2.87 Å
P ×8 at 0.6295 0.0155 0.4986; neighbours 3 O at 1.50–1.52 Å, 1 F at 1.58 Å
O ×8 at 0.4080 0.7437 0.5367; neighbours 1 P at 1.51 Å, 1 Zn at 2.27 Å, 1 Bi at 2.91 Å
O ×8 at 0.3305 0.2099 0.7457; neighbours 4 Bi at 2.12–2.58 Å
O ×8 at 0.5714 0.1942 0.9631; neighbours 1 P at 1.50 Å, 1 Zn at 2.26 Å, 1 Bi at 2.87 Å
O ×8 at 0.8296 0.4877 0.4057; neighbours 1 P at 1.52 Å, 2 Bi at 2.56–2.66 Å
O ×8 at 0.0659 0.0323 0.6163; neighbours 1 Zn at 1.91 Å, 2 Bi at 2.19 Å
O ×4 at 0.5000 0.3065 0.2500; neighbours 4 Bi at 2.27–2.29 Å
O ×8 at 0.6666 0.2994 0.2576; neighbours 4 Bi at 2.18–2.53 Å
O ×4 at 0.5000 0.7885 0.2500; neighbours 4 Bi at 2.15–2.63 Å
F ×8 at 0.2928 0.9801 0.0359; neighbours 1 P at 1.58 Å
Volume 363.7 Å³ per formula unit, formation energy -1.767 eV/atom